## Relaxed crystal structure (computed, ±1.2 kcal/mol per atom)

Cu3H16C16As2N2Br3O2
Space group P-1 (No. 2), 88 atoms in the conventional cell
Cell: a = 9.998 Å, b = 11.418 Å, c = 11.586 Å, α = 67.74 °, β = 79.01 °, γ = 67.93 °
Cu ×2 at 0.0810 0.6595 0.7575; neighbours 1 N at 1.92 Å, 3 Br at 2.38–3.13 Å
Cu ×2 at 0.8491 0.1392 0.4516; neighbours 1 As at 2.34 Å, 3 Br at 2.49–2.52 Å
Cu ×2 at 0.8024 0.8218 0.6459; neighbours 1 N at 1.93 Å, 1 As at 2.32 Å, 2 Br at 2.42–2.58 Å
As ×2 at 0.6135 0.1688 0.4176; neighbours 2 O at 1.79 Å, 1 C at 1.92 Å, 1 Cu at 2.34 Å
As ×2 at 0.4345 0.0445 0.3277; neighbours 2 O at 1.78 Å, 1 C at 1.92 Å, 1 Cu at 2.32 Å
H ×2 at 0.3733 0.3386 0.3442; neighbours 1 C at 1.09 Å
H ×2 at 0.5055 0.9249 0.8980; neighbours 1 C at 1.09 Å
H ×2 at 0.4084 0.0924 0.8049; neighbours 1 C at 1.09 Å
H ×2 at 0.4691 0.3539 0.0821; neighbours 1 C at 1.08 Å
H ×2 at 0.5968 0.0445 0.8260; neighbours 1 C at 1.09 Å
H ×2 at 0.6706 0.6468 0.0706; neighbours 1 C at 1.08 Å
H ×2 at 0.1299 0.1621 0.0868; neighbours 1 C at 1.08 Å
H ×2 at 0.1016 0.3776 0.9161; neighbours 1 C at 1.08 Å
H ×2 at 0.4808 0.6004 0.7352; neighbours 1 C at 1.09 Å
H ×2 at 0.8469 0.0403 0.9576; neighbours 1 C at 1.08 Å
H ×2 at 0.5379 0.6023 0.5801; neighbours 1 C at 1.09 Å
H ×2 at 0.1077 0.3913 0.6961; neighbours 1 C at 1.08 Å
H ×2 at 0.1542 0.9727 0.8224; neighbours 1 C at 1.08 Å
H ×2 at 0.5522 0.6744 0.2718; neighbours 1 C at 1.08 Å
H ×2 at 0.8488 0.3018 0.8331; neighbours 1 C at 1.08 Å
H ×2 at 0.7087 0.2967 0.6811; neighbours 1 C at 1.08 Å
C ×2 at 0.1180 0.2973 0.7720; neighbours 1 H at 1.08 Å, 2 C at 1.39 Å
C ×2 at 0.5117 0.0114 0.8164; neighbours 3 H at 1.09 Å, 1 As at 1.92 Å
C ×2 at 0.2641 0.6889 0.1464; neighbours 1 H at 1.08 Å, 2 C at 1.39 Å
C ×2 at 0.4757 0.3459 0.3543; neighbours 3 H at 1.09 Å, 1 As at 1.92 Å
C ×2 at 0.1437 0.0600 0.8443; neighbours 1 H at 1.08 Å, 2 C at 1.39 Å
C ×2 at 0.3434 0.6914 0.2312; neighbours 1 H at 1.08 Å, 2 C at 1.39 Å
C ×2 at 0.5572 0.6591 0.0919; neighbours 1 H at 1.08 Å, 2 C at 1.39 Å
C ×2 at 0.1306 0.1673 0.9916; neighbours 1 H at 1.08 Å, 2 C at 1.39 Å
C ×2 at 0.2516 0.6707 0.9457; neighbours 1 N at 1.16 Å, 1 C at 1.43 Å
C ×2 at 0.8836 0.7110 0.1051; neighbours 1 H at 1.08 Å, 2 C at 1.39 Å
C ×2 at 0.5210 0.3418 0.9945; neighbours 1 H at 1.08 Å, 2 C at 1.39 Å
C ×2 at 0.1434 0.0534 0.9665; neighbours 1 H at 1.08 Å, 2 C at 1.39 Å
C ×2 at 0.8596 0.8115 0.3788; neighbours 1 N at 1.15 Å, 1 C at 1.43 Å
C ×2 at 0.1324 0.1820 0.7476; neighbours 3 C at 1.40–1.43 Å
C ×2 at 0.4898 0.6756 0.2043; neighbours 1 H at 1.08 Å, 2 C at 1.39 Å
C ×2 at 0.6676 0.3274 0.9663; neighbours 3 C at 1.40–1.43 Å
Br ×2 at 0.8017 0.3758 0.4317; neighbours 2 Cu at 2.38–2.49 Å
Br ×2 at 0.9311 0.9719 0.6626; neighbours 4 Cu at 2.50–3.13 Å
Br ×2 at 0.8540 0.6198 0.8278; neighbours 2 Cu at 2.41 Å
N ×2 at 0.1868 0.6698 0.8735; neighbours 1 C at 1.16 Å, 1 Cu at 1.92 Å
N ×2 at 0.1500 0.1938 0.5187; neighbours 1 C at 1.15 Å, 1 Cu at 1.93 Å
O ×2 at 0.5028 0.1171 0.5544; neighbours 2 As at 1.79 Å
O ×2 at 0.4120 0.9081 0.6819; neighbours 2 As at 1.78 Å
Volume 566.3 Å³ per formula unit, formation energy -163 kcal/mol